Crystal structures (computed, ±0.05 eV/atom)

### Zr2Cd
Space group I4/mmm (No. 139), 6 atoms in the conventional cell
Cell: a = 3.118 Å, c = 13.503 Å
Zr ×4 at 0.0000 0.0000 0.6666; neighbours 8 Zr at 3.12–3.15 Å, 4 Cd at 3.15 Å
Cd ×2 at 0.5000 0.5000 0.5000; neighbours 4 Cd at 3.12 Å, 8 Zr at 3.15 Å
Volume 65.6 Å³ per formula unit, formation energy -0.129 eV/atom

---

### Zr3Cd
Space group I4/mmm (No. 139), 8 atoms in the conventional cell
Cell: a = 4.367 Å, c = 9.137 Å
Zr ×4 at 0.5000 0.0000 0.7500; neighbours 12 Zr at 3.09–4.37 Å, 4 Cd at 3.16 Å
Zr ×2 at 0.5000 0.5000 0.0000; neighbours 4 Cd at 3.09 Å, 12 Zr at 3.16–4.37 Å
Cd ×2 at 0.0000 0.0000 0.0000; neighbours 12 Zr at 3.09–3.16 Å
Volume 87.1 Å³ per formula unit, formation energy -0.080 eV/atom

---

### ZrCd3
Space group Pm-3m (No. 221), 4 atoms in the conventional cell
Cell: a = 4.354 Å
Zr ×1 at 0.5000 0.5000 0.5000; neighbours 12 Cd at 3.08 Å, 6 Zr at 4.35 Å
Cd ×3 at 0.0000 0.5000 0.0000; neighbours 4 Zr at 3.08 Å, 8 Cd at 3.08 Å
Volume 82.5 Å³ per formula unit, formation energy -0.149 eV/atom

---

### Zr3Cd2
Space group Cm (No. 8), 10 atoms in the conventional cell
Cell: a = 14.266 Å, b = 4.981 Å, c = 3.100 Å, β = 100.63 °
Zr ×2 at 0.0017 0.0000 0.3157; neighbours 8 Zr at 3.10–3.38 Å, 6 Cd at 3.14–3.41 Å
Zr ×2 at 0.1043 0.5000 0.9731; neighbours 10 Zr at 2.83–4.00 Å, 4 Cd at 2.92–3.87 Å
Zr ×2 at 0.1986 0.0000 0.9688; neighbours 8 Zr at 2.83–4.00 Å, 6 Cd at 3.16–3.32 Å
Cd ×2 at 0.8994 0.5000 0.6351; neighbours 4 Cd at 2.89–3.10 Å, 8 Zr at 2.92–3.87 Å
Cd ×2 at 0.2959 0.5000 0.6074; neighbours 4 Cd at 2.89–3.10 Å, 8 Zr at 3.06–3.33 Å
Volume 108.2 Å³ per formula unit, formation energy -0.063 eV/atom

---

### Cs3CeCl6
Space group Fm-3m (No. 225), 40 atoms in the conventional cell
Cell: a = 11.835 Å
Cs ×8 at 0.2500 0.2500 0.2500; neighbours 12 Cl at 4.19 Å
Cs ×4 at 0.5000 0.5000 0.0000; neighbours 6 Cl at 3.20 Å
Ce ×4 at 0.0000 0.0000 0.5000; neighbours 6 Cl at 2.72 Å
Cl ×24 at 0.2300 0.5000 0.0000; neighbours 1 Ce at 2.72 Å, 5 Cs at 3.20–4.19 Å
Volume 414.4 Å³ per formula unit, formation energy -2.417 eV/atom

---

### Cs3CeCl6
Space group C2/c (No. 15), 80 atoms in the conventional cell
Cell: a = 26.990 Å, b = 8.159 Å, c = 13.011 Å, β = 99.29 °
Cs ×8 at 0.4505 0.7879 0.5760; neighbours 11 Cl at 3.54–4.50 Å
Cs ×8 at 0.3452 0.8143 0.8555; neighbours 8 Cl at 3.35–3.71 Å
Cs ×8 at 0.1603 0.8198 0.7975; neighbours 8 Cl at 3.35–3.70 Å
Ce ×4 at 0.0000 0.7964 0.7500; neighbours 6 Cl at 2.72–2.76 Å
Ce ×4 at 0.2500 0.7500 0.5000; neighbours 6 Cl at 2.75 Å
Cl ×8 at 0.3272 0.9571 0.5811; neighbours 1 Ce at 2.76 Å, 4 Cs at 3.35–3.71 Å
Cl ×8 at 0.0594 0.5588 0.6807; neighbours 1 Ce at 2.76 Å, 5 Cs at 3.35–3.91 Å
Cl ×8 at 0.1724 0.9518 0.5310; neighbours 1 Ce at 2.75 Å, 4 Cs at 3.37–3.91 Å
Cl ×8 at 0.0592 0.9505 0.2002; neighbours 1 Ce at 2.75 Å, 5 Cs at 3.38–4.50 Å
Cl ×8 at 0.0572 0.7644 0.9409; neighbours 1 Ce at 2.72 Å, 5 Cs at 3.48–4.28 Å
Cl ×8 at 0.2495 0.6096 0.6928; neighbours 1 Ce at 2.76 Å, 4 Cs at 3.38–3.50 Å
Volume 353.5 Å³ per formula unit, formation energy -2.514 eV/atom